Ba2MgDySbO6 polymorphs (calculated, machine-learned potential, ±7 kJ/mol)

1) Cm, 193.1 Å³ per formula unit, relative energy 175.1 kJ/mol; a = 11.183 Å, b = 6.054 Å, c = 7.316 Å, β = 128.8 °
   Ba: 7 O at 2.36–3.20 Å
   Dy: 6 O at 2.19–2.40 Å
   Mg: 5 O at 1.98–2.28 Å
   Sb: 3 O at 1.96–2.03 Å
   O: 0 to 1 Sb at 1.96–2.03 Å, 1 Dy at 2.19–2.40 Å, 2 to 3 Ba at 2.36–3.20 Å, 0 to 1 Mg at 1.98–2.28 Å
2) P1, 189.2 Å³ per formula unit, relative energy 0.0 kJ/mol; a = 5.925 Å, b = 5.981 Å, c = 6.899 Å, α = 66.2 °, β = 65.7 °, γ = 61.5 °
   Ba: 7 to 8 O at 2.52–3.33 Å
   Dy: 6 O at 2.16–2.49 Å
   Mg: 4 O at 1.92–2.09 Å
   Sb: 3 O at 1.93–1.97 Å
   O: 0 to 1 Mg at 1.92–2.09 Å, 1 Dy at 2.16–2.49 Å, 2 to 3 Ba at 2.52–3.33 Å, 0 to 1 Sb at 1.93–1.97 Å
3) P1, 187.0 Å³ per formula unit, relative energy 92.7 kJ/mol; a = 5.705 Å, b = 5.818 Å, c = 6.410 Å, α = 113.9 °, β = 92.6 °, γ = 103.3 °
   Ba: 7 to 8 O at 2.57–3.62 Å
   Dy: 6 O at 2.18–2.44 Å
   Mg: 5 O at 1.96–2.26 Å
   Sb: 4 O at 1.96–2.31 Å
   O: 0 to 1 Sb at 1.96–2.31 Å, 1 Dy at 2.18–2.44 Å, 2 to 4 Ba at 2.57–3.62 Å, 0 to 1 Mg at 1.96–2.26 Å


Crystal structures (±5 kJ/mol per atom)

### Ba2DySbO6
Space group Fm-3m (No. 225), 40 atoms in the conventional cell
Cell: a = 8.402 Å
Ba ×8 at 0.2500 0.2500 0.2500; neighbours 12 O at 2.97 Å
Dy ×4 at 0.0000 0.5000 0.5000; neighbours 6 O at 2.22 Å
Sb ×4 at 0.5000 0.5000 0.5000; neighbours 6 O at 1.98 Å
O ×24 at 0.5000 0.0000 0.2357; neighbours 1 Sb at 1.98 Å, 1 Dy at 2.22 Å, 4 Ba at 2.97 Å
Volume 148.3 Å³ per formula unit, formation energy -2942 kJ/mol

### NdZn11
Space group I4_1/amd (No. 141), 48 atoms in the conventional cell, origin choice 2
Cell: a = 10.568 Å, c = 6.802 Å
Nd ×4 at 0.5000 0.2500 0.1250; neighbours 22 Zn at 3.25–3.67 Å
Zn ×32 at 0.3784 0.9553 0.1769; neighbours 10 Zn at 2.57–2.97 Å, 2 Nd at 3.25–3.39 Å
Zn ×4 at 0.5000 0.7500 0.3750; neighbours 12 Zn at 2.78–2.86 Å, 2 Nd at 3.40 Å
Zn ×8 at 0.5000 0.0000 0.5000; neighbours 10 Zn at 2.59–2.78 Å, 2 Nd at 3.67 Å
Volume 189.9 Å³ per formula unit, formation energy -268 kJ/mol

### Li4CrW2TeO12
Space group P1 (No. 1), 40 atoms in the conventional cell
Cell: a = 7.397 Å, b = 7.407 Å, c = 7.408 Å, α = 86.09 °, β = 86.31 °, γ = 86.38 °
Li ×1 at 0.7285 0.1911 0.2097; neighbours 5 O at 1.89–2.21 Å
Li ×1 at 0.7274 0.6955 0.6969; neighbours 6 O at 1.92–2.31 Å
Li ×1 at 0.1848 0.7213 0.2182; neighbours 5 O at 1.98–2.16 Å
Li ×1 at 0.2091 0.2336 0.7330; neighbours 4 O at 1.89–2.37 Å
Li ×1 at 0.1925 0.7104 0.7009; neighbours 6 O at 1.88–2.33 Å
Li ×1 at 0.1951 0.2085 0.2018; neighbours 6 O at 1.95–2.38 Å
Li ×1 at 0.8013 0.2835 0.7809; neighbours 5 O at 1.96–2.36 Å
Li ×1 at 0.7811 0.7628 0.2733; neighbours 3 O at 1.93–1.99 Å
Cr ×1 at 0.0009 0.9981 0.9999; neighbours 6 O at 1.96–2.06 Å
Cr ×1 at 0.0036 0.4948 0.4998; neighbours 6 O at 1.95–2.03 Å
Te ×1 at 0.4936 0.9993 0.4980; neighbours 6 O at 1.88–1.96 Å
Te ×1 at 0.4729 0.4877 0.9821; neighbours 5 O at 1.87–2.42 Å
W ×1 at 0.5049 0.9919 0.9851; neighbours 6 O at 1.75–2.09 Å
W ×1 at 0.4962 0.4972 0.4869; neighbours 6 O at 1.75–2.12 Å
W ×1 at 0.9841 0.4959 0.0116; neighbours 6 O at 1.77–2.07 Å
W ×1 at 0.9943 1.0000 0.5060; neighbours 6 O at 1.86–2.04 Å
O ×1 at 0.5727 0.9450 0.2552; neighbours 1 Te at 1.92 Å, 2 Li at 1.99–2.21 Å, 1 W at 2.09 Å
O ×1 at 0.5738 0.4376 0.7474; neighbours 1 Te at 1.90 Å, 2 Li at 1.99–2.28 Å, 1 W at 2.06 Å
O ×1 at 0.2686 0.9361 0.0544; neighbours 1 W at 1.85 Å, 2 Li at 2.04–2.38 Å, 1 Cr at 2.06 Å
O ×1 at 0.2622 0.4429 0.5719; neighbours 1 W at 1.86 Å, 2 Li at 1.93–2.27 Å, 1 Cr at 2.03 Å
O ×1 at 0.9471 0.7434 0.0628; neighbours 1 W at 1.90 Å, 2 Li at 1.93–2.15 Å, 1 Cr at 1.97 Å
O ×1 at 0.9520 0.2411 0.5579; neighbours 1 W at 1.86 Å, 1 Cr at 1.95 Å, 2 Li at 1.96–2.37 Å
O ×1 at 0.5926 0.7831 0.9101; neighbours 1 W at 1.75 Å, 1 Li at 1.94 Å, 1 Te at 2.42 Å
O ×1 at 0.5601 0.2473 0.4264; neighbours 1 W at 1.96 Å, 1 Te at 1.96 Å, 1 Li at 2.02 Å
O ×1 at 0.0850 0.4525 0.2436; neighbours 1 W at 1.92 Å, 2 Li at 1.97–2.16 Å, 1 Cr at 1.99 Å
O ×1 at 0.0535 0.9431 0.7441; neighbours 1 W at 1.86 Å, 1 Cr at 1.97 Å, 1 Li at 1.99 Å
O ×1 at 0.2401 0.5665 0.9142; neighbours 1 Te at 1.87 Å, 1 Li at 1.88 Å, 1 W at 2.07 Å
O ×1 at 0.2543 0.0642 0.4351; neighbours 1 Te at 1.88 Å, 1 Li at 2.03 Å, 1 W at 2.04 Å
O ×1 at 0.7682 0.4213 0.0914; neighbours 1 W at 1.77 Å, 1 Li at 1.89 Å, 1 Te at 2.39 Å
O ×1 at 0.7411 0.9396 0.5592; neighbours 1 Te at 1.93 Å, 1 W at 1.96 Å, 1 Li at 2.02 Å
O ×1 at 0.9363 0.5430 0.7601; neighbours 3 Li at 1.92–2.33 Å, 1 W at 1.92 Å, 1 Cr at 2.01 Å
O ×1 at 0.9561 0.0516 0.2579; neighbours 1 W at 1.89 Å, 2 Li at 1.96–2.18 Å, 1 Cr at 1.98 Å
O ×1 at 0.4195 0.2452 0.0541; neighbours 1 Te at 1.90 Å, 1 Li at 1.95 Å, 1 W at 2.03 Å
O ×1 at 0.4446 0.7586 0.5855; neighbours 1 Te at 1.90 Å, 2 Li at 2.04–2.31 Å, 1 W at 2.12 Å
O ×1 at 0.0627 0.2510 0.9502; neighbours 3 Li at 1.89–2.36 Å, 1 W at 1.94 Å, 1 Cr at 1.96 Å
O ×1 at 0.0532 0.7538 0.4558; neighbours 1 W at 1.90 Å, 2 Li at 1.98–2.14 Å, 1 Cr at 1.98 Å
O ×1 at 0.7428 0.0815 0.9618; neighbours 1 W at 1.91 Å, 2 Li at 1.99–2.05 Å, 1 Cr at 2.00 Å
O ×1 at 0.7431 0.5554 0.4495; neighbours 1 W at 1.90 Å, 2 Li at 1.97–2.16 Å, 1 Cr at 2.00 Å
O ×1 at 0.4366 0.0783 0.7394; neighbours 1 Te at 1.93 Å, 1 W at 1.97 Å, 1 Li at 1.98 Å
O ×1 at 0.4210 0.6036 0.2856; neighbours 1 W at 1.75 Å, 1 Li at 1.98 Å
Volume 201.7 Å³ per formula unit, formation energy -4058 kJ/mol

### SnSb2As2F18
Space group Pc (No. 7), 46 atoms in the conventional cell
Cell: a = 6.014 Å, b = 11.128 Å, c = 11.084 Å, β = 90.64 °
Sn ×2 at 0.9967 0.3652 0.5016; neighbours 8 F at 2.33–2.67 Å
Sb ×2 at 0.5174 0.1059 0.5307; neighbours 6 F at 1.85–1.93 Å
Sb ×2 at 0.5119 0.4657 0.2293; neighbours 6 F at 1.86–1.90 Å
As ×2 at 0.0934 0.2442 0.8713; neighbours 3 F at 1.70–1.76 Å
As ×2 at 0.8844 0.8739 0.7104; neighbours 3 F at 1.72–1.77 Å
F ×2 at 0.3284 0.5061 0.0968; neighbours 1 Sb at 1.88 Å, 1 Sn at 2.66 Å
F ×2 at 0.0293 0.2926 0.7240; neighbours 1 As at 1.76 Å, 1 Sn at 2.60 Å
F ×2 at 0.2664 0.4105 0.3173; neighbours 1 Sb at 1.88 Å, 1 Sn at 2.67 Å
F ×2 at 0.6778 0.2560 0.5456; neighbours 1 Sb at 1.93 Å, 1 Sn at 2.33 Å
F ×2 at 0.7960 0.0304 0.5244; neighbours 1 Sb at 1.88 Å
F ×2 at 0.0674 0.0152 0.2528; neighbours 1 As at 1.72 Å
F ×2 at 0.7001 0.5686 0.8634; neighbours 1 Sb at 1.90 Å, 1 Sn at 2.45 Å
F ×2 at 0.8307 0.1925 0.8943; neighbours 1 As at 1.70 Å
F ×2 at 0.5605 0.3123 0.1686; neighbours 1 Sb at 1.86 Å
F ×2 at 0.9545 0.2162 0.3372; neighbours 1 As at 1.77 Å, 1 Sn at 2.47 Å
F ×2 at 0.0371 0.3852 0.9301; neighbours 1 As at 1.73 Å
F ×2 at 0.0705 0.7973 0.6219; neighbours 1 As at 1.72 Å
F ×2 at 0.4733 0.3797 0.7903; neighbours 1 Sb at 1.86 Å
F ×2 at 0.5184 0.8692 0.8645; neighbours 1 Sb at 1.86 Å
F ×2 at 0.7657 0.5159 0.1427; neighbours 1 Sb at 1.90 Å, 1 Sn at 2.48 Å
F ×2 at 0.5188 0.0972 0.6980; neighbours 1 Sb at 1.86 Å
F ×2 at 0.3589 0.9640 0.5141; neighbours 1 Sb at 1.85 Å
F ×2 at 0.2528 0.1998 0.5362; neighbours 1 Sb at 1.90 Å, 1 Sn at 2.43 Å
Volume 370.9 Å³ per formula unit, formation energy -5247 kJ/mol

### LiMnVO4
Space group Imma (No. 74), 28 atoms in the conventional cell
Cell: a = 5.883 Å, b = 6.065 Å, c = 8.229 Å
Li ×4 at 0.2500 0.2500 0.2500; neighbours 6 O at 2.04–2.20 Å
Mn ×4 at 0.0000 0.0000 0.0000; neighbours 6 O at 2.13–2.15 Å
V ×4 at 0.0000 0.2500 0.6199; neighbours 4 O at 1.71–1.76 Å
O ×8 at 0.2448 0.2500 0.4979; neighbours 1 V at 1.76 Å, 1 Li at 2.04 Å, 2 Mn at 2.13 Å
O ×8 at 0.0000 0.5201 0.2607; neighbours 1 V at 1.71 Å, 1 Mn at 2.15 Å, 2 Li at 2.20 Å
Volume 73.4 Å³ per formula unit, formation energy -1617 kJ/mol

### MoAl5
Space group R-3c (No. 167), 36 atoms in the conventional cell
Cell: a = 4.923 Å, c = 26.125 Å
Al ×12 at 0.0000 0.0000 0.3307; neighbours 9 Al at 2.71–2.85 Å, 3 Mo at 2.84 Å
Al ×18 at 0.6667 0.9872 0.0833; neighbours 2 Mo at 2.71 Å, 10 Al at 2.71–2.95 Å
Mo ×6 at 0.3333 0.6667 0.1667; neighbours 12 Al at 2.71–2.84 Å
Volume 91.4 Å³ per formula unit, formation energy -138 kJ/mol


Dy5L2Sb (I4/mcm), L = Ni, Pd and Pt

| compound | a (Å) | c (Å) | volume per formula unit (Å³) | shortest distance from L (Å) | formation energy (kJ/mol) |
| --- | --- | --- | --- | --- | --- |
| Dy5Ni2Sb | 7.628 | 13.014 | 189.3 | 2.81 | -465 |
| Dy5Pd2Sb | 7.726 | 13.247 | 197.7 | 2.95 | -650 |
| Dy5Pt2Sb | 7.749 | 13.192 | 198.0 | 2.90 | -811 |


Sr2DySbO6 polymorphs (±6 kJ/mol)

a) Fm-3m, 142.1 Å³ per formula unit, relative energy 51.4 kJ/mol; a = 8.284 Å
   Sr (0.250, 0.250, 0.250): 12 O at 2.93 Å
   Dy (0.000, 0.000, 0.000): 6 O at 2.18 Å
   Sb (0.000, 0.500, 0.000): 6 O at 1.96 Å
   O (0.764, 0.500, 0.000): 1 Sb at 1.96 Å, 1 Dy at 2.18 Å, 4 Sr at 2.93 Å

b) P2_1/c, 139.0 Å³ per formula unit, relative energy 0.0 kJ/mol; a = 5.793 Å, b = 5.845 Å, c = 10.031 Å, β = 125.0 °
   Sr (0.742, 0.466, 0.250): 10 O at 2.52–3.31 Å
   Dy (0.000, 0.500, 0.000): 6 O at 2.23 Å
   Sb (0.500, 0.000, 0.000): 6 O at 1.98 Å
   O (0.811, 0.479, 0.734): 1 Sb at 1.98 Å, 1 Dy at 2.23 Å, 4 Sr at 2.52–3.31 Å
   O (0.654, 0.227, 0.458): 1 Sb at 1.98 Å, 1 Dy at 2.24 Å, 3 Sr at 2.54–2.89 Å
   O (0.268, 0.301, 0.539): 1 Sb at 1.98 Å, 1 Dy at 2.23 Å, 3 Sr at 2.55–2.92 Å


BaDySnSbO6 polymorphs (±7 meV/atom)

a) Pc, 147.4 Å³ per formula unit, energy above the lowest 0 meV/atom; a = 5.926 Å, b = 5.922 Å, c = 10.110 Å, β = 123.8 °
   Ba: 12 O at 2.81–3.13 Å
   Dy: 6 O at 2.14–2.33 Å
   Sn: 4 O at 2.29–2.34 Å
   Sb: 6 O at 1.94–2.02 Å
   O: 1 Sb at 1.94–2.02 Å, 1 Dy at 2.14–2.33 Å, 0 to 1 Sn at 2.29–2.34 Å, 2 Ba at 2.81–3.13 Å
b) P2_1, 147.9 Å³ per formula unit, energy above the lowest 1 meV/atom; a = 8.410 Å, b = 8.365 Å, c = 8.411 Å, β = 91.3 °
   Ba: 12 O at 2.70–3.28 Å
   Dy: 6 O at 2.17–2.37 Å
   Sn: 4 to 5 O at 2.26–2.89 Å
   Sb: 6 O at 1.93–2.08 Å
   O: 1 Sb at 1.93–2.08 Å, 0 to 2 Sn at 2.26–2.89 Å, 1 Dy at 2.17–2.37 Å, 2 Ba at 2.70–3.28 Å
c) F-43m, 145.0 Å³ per formula unit, energy above the lowest 76 meV/atom; a = 8.339 Å
   Ba: 12 O at 2.95 Å
   Dy: 6 O at 2.20 Å
   Sb: 6 O at 1.97 Å
   O: 1 Sb at 1.97 Å, 1 Dy at 2.20 Å, 2 Ba at 2.95 Å


NaDy3Ti2Sb2O14 polymorphs (±14 kJ/mol)

1) P2/c, 263.7 Å³ per formula unit, relative energy 0.0 kJ/mol; a = 7.224 Å, b = 7.174 Å, c = 12.442 Å, β = 125.1 °
   Na: 8 O at 2.30–2.64 Å
   Dy: 8 O at 2.17–2.63 Å
   Ti: 6 O at 1.92–1.98 Å
   Sb: 6 O at 1.94–1.98 Å
   O: 1 to 3 Dy at 2.17–2.63 Å, 0 to 1 Na at 2.30–2.64 Å, 0 to 2 Sb at 1.94–1.98 Å, 0 to 2 Ti at 1.92–1.98 Å

2) C2/m, 263.2 Å³ per formula unit, relative energy 6.5 kJ/mol; a = 12.355 Å, b = 7.264 Å, c = 7.123 Å, β = 124.6 °
   Na: 8 O at 2.29–2.61 Å
   Dy: 8 O at 2.17–2.56 Å
   Ti: 6 O at 1.92–1.96 Å
   Sb: 6 O at 1.95–1.98 Å
   O: 0 to 2 Ti at 1.92–1.96 Å, 1 to 3 Dy at 2.17–2.56 Å, 0 to 2 Sb at 1.95–1.98 Å, 0 to 1 Na at 2.29–2.61 Å